## Crystal structures (calculated, machine-learned potential, ±0.05 eV/atom)

NbNiP
Space group Pnma (No. 62), 12 atoms in the conventional cell
Cell: a = 6.095 Å, b = 3.575 Å, c = 7.071 Å
Nb ×4 at 0.0226 0.7500 0.1672; neighbours 5 P at 2.58–2.62 Å, 6 Ni at 2.78–2.93 Å, 6 Nb at 2.98–3.58 Å
Ni ×4 at 0.8510 0.2500 0.4327; neighbours 4 P at 2.28–2.33 Å, 2 Ni at 2.72 Å, 6 Nb at 2.78–2.93 Å
P ×4 at 0.2803 0.7500 0.8771; neighbours 4 Ni at 2.28–2.33 Å, 5 Nb at 2.58–2.62 Å
Volume 38.5 Å³ per formula unit, formation energy -0.925 eV/atom

CrO2
Space group R3m (No. 160), 36 atoms in the conventional cell
Cell: a = 5.753 Å, c = 13.675 Å
Cr ×3 at 0.3333 0.6667 0.9110; neighbours 4 O at 1.76–1.84 Å
Cr ×9 at 0.5094 0.4906 0.1212; neighbours 6 O at 1.79–2.04 Å
O ×9 at 0.6660 0.8330 0.2014; neighbours 3 Cr at 1.76–2.03 Å
O ×3 at 0.3333 0.6667 0.0457; neighbours 4 Cr at 1.84–2.04 Å
O ×3 at 0.3333 0.6667 0.5321; neighbours 3 Cr at 1.89 Å
O ×9 at 0.4875 0.5125 0.3886; neighbours 2 Cr at 1.79 Å
Volume 32.7 Å³ per formula unit, formation energy -1.817 eV/atom
Same arrangement of atoms: NiO2, TiS2, CoO2, FeO2